Relaxed crystal structures (calculated, ±0.7 kcal/mol per atom)

### Ba2Ta2O7
Space group Imma (No. 74), 44 atoms in the conventional cell
Cell: a = 7.620 Å, b = 10.652 Å, c = 7.927 Å
Ba ×4 at 0.0000 0.5000 0.5000; neighbours 8 O at 2.49–2.96 Å
Ba ×4 at 0.2500 0.2500 0.7500; neighbours 8 O at 2.57–3.01 Å
Ta ×4 at 0.2500 0.7500 0.7500; neighbours 6 O at 1.99–2.03 Å
Ta ×4 at 0.0000 0.5000 0.0000; neighbours 6 O at 1.93–2.03 Å
O ×16 at 0.1905 0.8812 0.9190; neighbours 2 Ta at 1.99–2.03 Å, 2 Ba at 2.75–3.01 Å
O ×8 at 0.0000 0.5906 0.2102; neighbours 1 Ta at 1.93 Å, 3 Ba at 2.49–2.57 Å
O ×4 at 0.5000 0.2500 0.1631; neighbours 2 Ta at 2.03 Å, 2 Ba at 2.96 Å
Volume 160.9 Å³ per formula unit, formation energy -832 kcal/mol

### Ba2Ta15O32
Space group R-3 (No. 148), 147 atoms in the conventional cell
Cell: a = 7.764 Å, c = 35.384 Å
Ba ×6 at 0.6667 0.3333 0.9723; neighbours 12 O at 2.90–3.11 Å
Ta ×18 at 0.4753 0.3581 0.8009; neighbours 5 O at 2.04–2.20 Å, 4 Ta at 2.76–2.79 Å
Ta ×6 at 0.3333 0.6667 0.8054; neighbours 6 O at 1.92–2.06 Å
Ta ×18 at 0.5971 0.8596 0.9328; neighbours 6 O at 1.90–2.09 Å
Ta ×3 at 0.0000 0.0000 0.0000; neighbours 6 O at 1.98 Å
O ×18 at 0.5354 0.6508 0.6983; neighbours 2 Ta at 1.90–1.98 Å, 1 Ba at 3.11 Å
O ×18 at 0.2342 0.1760 0.7065; neighbours 2 Ta at 1.97–2.03 Å, 2 Ba at 2.90–2.97 Å
O ×18 at 0.5699 0.8425 0.7705; neighbours 3 Ta at 1.95–2.20 Å
O ×18 at 0.8713 0.3032 0.7643; neighbours 3 Ta at 2.03–2.12 Å, 1 Ba at 3.01 Å
O ×18 at 0.5011 0.5974 0.8336; neighbours 3 Ta at 1.92–2.11 Å
O ×6 at 0.0000 0.0000 0.7621; neighbours 3 Ta at 2.09 Å
Volume 615.8 Å³ per formula unit, formation energy -3391 kcal/mol

### Ba2Ta2O7
Space group Cmcm (No. 63), 44 atoms in the conventional cell
Cell: a = 4.031 Å, b = 27.130 Å, c = 5.851 Å
Ba ×4 at 0.5000 0.7973 0.2500; neighbours 8 O at 2.57–3.23 Å
Ba ×4 at 0.5000 0.9471 0.7500; neighbours 12 O at 2.69–2.93 Å
Ta ×4 at 0.5000 0.6624 0.2500; neighbours 6 O at 1.83–2.21 Å
Ta ×4 at 0.5000 0.5566 0.7500; neighbours 6 O at 1.90–2.12 Å
O ×4 at 0.5000 0.5000 0.0000; neighbours 2 Ta at 2.12 Å, 4 Ba at 2.87 Å
O ×8 at 0.5000 0.6016 0.9985; neighbours 2 Ta at 1.90–2.21 Å, 2 Ba at 2.82 Å
O ×8 at 0.5000 0.7081 0.0206; neighbours 1 Ta at 1.83 Å, 3 Ba at 2.57–2.77 Å
O ×4 at 0.5000 0.9501 0.2500; neighbours 2 Ta at 2.02 Å, 3 Ba at 2.79–2.93 Å
O ×4 at 0.5000 0.8478 0.7500; neighbours 2 Ta at 2.03 Å, 3 Ba at 2.69–3.23 Å
Volume 160.0 Å³ per formula unit, formation energy -844 kcal/mol

### Ba2Ta6Te2O21
Space group C2/m (No. 12), 62 atoms in the conventional cell
Cell: a = 16.698 Å, b = 5.668 Å, c = 9.567 Å, β = 96.74 °
Ba ×4 at 0.8626 0.0000 0.9708; neighbours 11 O at 2.77–3.13 Å
Ta ×4 at 0.5996 0.5000 0.4189; neighbours 6 O at 1.92–2.03 Å
Ta ×4 at 0.5206 0.0000 0.1640; neighbours 6 O at 1.85–2.18 Å
Ta ×4 at 0.8231 0.5000 0.3261; neighbours 6 O at 1.87–2.16 Å
Te ×4 at 0.7251 0.0000 0.2505; neighbours 3 O at 1.87–1.89 Å
O ×4 at 0.5820 0.0000 0.7796; neighbours 2 Ta at 1.85–1.98 Å
O ×4 at 0.7912 0.0000 0.6536; neighbours 2 Ta at 1.94–2.03 Å, 1 Ba at 3.13 Å
O ×2 at 0.5000 0.5000 0.5000; neighbours 2 Ta at 1.92 Å
O ×8 at 0.5666 0.7416 0.2792; neighbours 2 Ta at 1.94 Å, 1 Ba at 3.11 Å
O ×8 at 0.8538 0.7523 0.4458; neighbours 2 Ta at 1.87–2.00 Å
O ×4 at 0.0000 0.2774 0.0000; neighbours 2 Ta at 2.01 Å, 2 Ba at 2.77 Å
O ×4 at 0.8580 0.5000 0.8986; neighbours 1 Te at 1.87 Å, 1 Ta at 2.18 Å, 2 Ba at 2.92 Å
O ×8 at 0.7181 0.2596 0.8320; neighbours 1 Te at 1.89 Å, 1 Ta at 2.16 Å, 2 Ba at 2.80–3.00 Å
Volume 449.6 Å³ per formula unit, formation energy -2027 kcal/mol

Ba4Ta2O9 polymorphs (±7 meV/atom)

A) C2/c, 245.0 Å³ per formula unit, relative energy 18 meV/atom; a = 10.167 Å, b = 5.998 Å, c = 16.067 Å, β = 90.6 °
   Ba: 6 to 12 O at 2.55–3.55 Å
   Ta: 6 O at 1.89–2.25 Å
   O: 1 to 2 Ta at 1.89–2.25 Å, 4 to 5 Ba at 2.55–3.55 Å

B) P6_3/m, 261.6 Å³ per formula unit, relative energy 0 meV/atom; a = 6.055 Å, c = 16.480 Å
   Ba: 6 to 12 O at 2.61–3.47 Å
   Ta: 6 O at 1.89–2.15 Å
   O: 1 to 2 Ta at 1.89–2.15 Å, 4 Ba at 2.61–3.47 Å

C) P-3c1, 255.0 Å³ per formula unit, relative energy 86 meV/atom; a = 6.166 Å, c = 15.489 Å
   Ba: 6 O at 2.51–2.86 Å
   Ta: 6 O at 1.92–2.11 Å
   O: 1 to 2 Ta at 1.92–2.11 Å, 2 to 3 Ba at 2.51–2.86 Å